Crystal structures (calculated, machine-learned potential, ±1.2 kcal/mol per atom)

### MnH8N2O10
Space group P2_1/c (No. 14), 84 atoms in the conventional cell
Cell: a = 5.315 Å, b = 27.316 Å, c = 6.066 Å, β = 119.55 °
Mn ×4 at 0.1950 0.6255 0.2333; neighbours 6 O at 2.13–2.22 Å
H ×4 at 0.2415 0.6305 0.8018; neighbours 1 O at 0.98 Å
H ×4 at 0.1536 0.6815 0.8525; neighbours 1 O at 0.98 Å
H ×4 at 0.8039 0.5538 0.8872; neighbours 1 O at 0.97 Å
H ×4 at 0.7403 0.6077 0.7779; neighbours 1 O at 0.97 Å
H ×4 at 0.9135 0.5848 0.4455; neighbours 1 O at 0.98 Å
H ×4 at 0.2061 0.5578 0.5871; neighbours 1 O at 0.98 Å
H ×4 at 0.8937 0.7128 0.1863; neighbours 1 O at 0.98 Å
H ×4 at 0.6692 0.6702 0.0882; neighbours 1 O at 0.97 Å
N ×4 at 0.5034 0.5266 0.2671; neighbours 3 O at 1.23–1.28 Å
N ×4 at 0.6260 0.7054 0.5289; neighbours 3 O at 1.22–1.28 Å
O ×4 at 0.5439 0.5728 0.3103; neighbours 1 N at 1.28 Å, 1 Mn at 2.21 Å
O ×4 at 0.2699 0.5089 0.2250; neighbours 1 N at 1.24 Å
O ×4 at 0.7008 0.5022 0.2721; neighbours 1 N at 1.23 Å
O ×4 at 0.5781 0.6597 0.5417; neighbours 1 N at 1.28 Å, 1 Mn at 2.18 Å
O ×4 at 0.8661 0.7222 0.6879; neighbours 1 N at 1.25 Å
O ×4 at 0.4390 0.7308 0.3629; neighbours 1 N at 1.22 Å
O ×4 at 0.2850 0.6540 0.9376; neighbours 2 H at 0.98 Å, 1 Mn at 2.21 Å
O ×4 at 0.8276 0.5884 0.9320; neighbours 2 H at 0.97 Å, 1 Mn at 2.16 Å
O ×4 at 0.1233 0.5902 0.5270; neighbours 2 H at 0.98 Å, 1 Mn at 2.22 Å
O ×4 at 0.8747 0.6773 0.1919; neighbours 2 H at 0.97 Å, 1 Mn at 2.13 Å
Volume 191.5 Å³ per formula unit, formation energy -466 kcal/mol

### MnH16P4N2O16
Space group P-1 (No. 2), 39 atoms in the conventional cell
Cell: a = 7.023 Å, b = 7.351 Å, c = 7.864 Å, α = 79.68 °, β = 70.12 °, γ = 87.48 °
Mn ×1 at 0.0000 0.5000 0.0000; neighbours 6 O at 2.14–2.18 Å
P ×2 at 0.2564 0.2064 0.7392; neighbours 4 O at 1.49–1.60 Å
P ×2 at 0.8411 0.2607 0.7411; neighbours 4 O at 1.49–1.59 Å
H ×2 at 0.5689 0.2762 0.5714; neighbours 1 O at 1.01 Å
H ×2 at 0.7554 0.0288 0.9676; neighbours 1 O at 1.02 Å
H ×2 at 0.4458 0.6933 0.9024; neighbours 1 N at 1.03 Å
H ×2 at 0.5728 0.7236 0.6759; neighbours 1 N at 1.03 Å
H ×2 at 0.6768 0.6055 0.8250; neighbours 1 N at 1.03 Å
H ×2 at 0.6498 0.8347 0.8094; neighbours 1 N at 1.02 Å
H ×2 at 0.1229 0.8369 0.7794; neighbours 1 O at 0.98 Å
H ×2 at 0.1153 0.7063 0.6432; neighbours 1 O at 0.98 Å
N ×2 at 0.5862 0.7144 0.8033; neighbours 4 H at 1.02 Å
O ×2 at 0.2510 0.3498 0.8532; neighbours 1 P at 1.49 Å, 1 Mn at 2.14 Å
O ×2 at 0.4403 0.2381 0.5556; neighbours 1 H at 1.01 Å, 1 P at 1.56 Å
O ×2 at 0.2430 0.0093 0.8358; neighbours 1 P at 1.50 Å
O ×2 at 0.0792 0.2360 0.6519; neighbours 2 P at 1.59 Å
O ×2 at 0.8019 0.3825 0.8843; neighbours 1 P at 1.51 Å, 1 Mn at 2.18 Å
O ×2 at 0.7695 0.3278 0.5837; neighbours 1 P at 1.49 Å
O ×2 at 0.7491 0.0637 0.8386; neighbours 1 H at 1.02 Å, 1 P at 1.57 Å
O ×2 at 0.0557 0.7276 0.7694; neighbours 2 H at 0.98 Å, 1 Mn at 2.17 Å
Volume 375.5 Å³ per formula unit, formation energy -1407 kcal/mol

### MnH6P3NO7
Space group P2_1/c (No. 14), 72 atoms in the conventional cell
Cell: a = 7.519 Å, b = 14.336 Å, c = 10.005 Å, β = 117.75 °
Mn ×4 at 0.5145 0.1799 0.4031; neighbours 6 O at 2.15–2.20 Å
P ×4 at 0.3654 0.1309 0.0330; neighbours 2 O at 1.50 Å
P ×4 at 0.0596 0.0792 0.2553; neighbours 2 O at 1.50–1.53 Å
P ×4 at 0.7913 0.3390 0.3128; neighbours 2 O at 1.50 Å
H ×4 at 0.3351 0.4964 0.0369; neighbours 1 O at 0.97 Å
H ×4 at 0.1999 0.3219 0.2115; neighbours 1 N at 1.03 Å
H ×4 at 0.0166 0.8021 0.4505; neighbours 1 N at 1.03 Å
H ×4 at 0.2694 0.5385 0.1514; neighbours 1 O at 0.98 Å
H ×4 at 0.0538 0.4111 0.1184; neighbours 1 N at 1.03 Å
H ×4 at 0.1792 0.3530 0.0441; neighbours 1 N at 1.02 Å
N ×4 at 0.1028 0.3464 0.1057; neighbours 4 H at 1.02 Å
O ×4 at 0.2575 0.1018 0.3948; neighbours 1 P at 1.53 Å, 1 Mn at 2.20 Å
O ×4 at 0.6896 0.3314 0.1439; neighbours 1 P at 1.50 Å, 1 Mn at 2.15 Å
O ×4 at 0.3662 0.1877 0.1596; neighbours 1 P at 1.50 Å, 1 Mn at 2.16 Å
O ×4 at 0.2379 0.7563 0.1055; neighbours 1 P at 1.51 Å, 1 Mn at 2.20 Å
O ×4 at 0.3682 0.3081 0.4100; neighbours 1 P at 1.52 Å, 1 Mn at 2.16 Å
O ×4 at 0.3689 0.5434 0.1151; neighbours 2 H at 0.97 Å, 1 Mn at 2.19 Å
O ×4 at 0.0779 0.5264 0.2013; neighbours 1 P at 1.50 Å
Volume 238.6 Å³ per formula unit, formation energy -553 kcal/mol

### Mn3H12P4N2O16
Space group P2_1/c (No. 14), 74 atoms in the conventional cell
Cell: a = 9.350 Å, b = 8.257 Å, c = 9.428 Å, β = 99.19 °
Mn ×4 at 0.3640 0.1405 0.4995; neighbours 6 O at 2.09–2.23 Å
Mn ×2 at 0.5000 0.5000 0.5000; neighbours 6 O at 2.14–2.27 Å
P ×4 at 0.1999 0.0576 0.7665; neighbours 4 O at 1.50–1.63 Å
P ×4 at 0.4011 0.8017 0.7108; neighbours 4 O at 1.51–1.62 Å
H ×4 at 0.9195 0.2902 0.4138; neighbours 1 N at 1.02 Å
H ×4 at 0.0332 0.2128 0.5535; neighbours 1 N at 1.04 Å
H ×4 at 0.9346 0.3766 0.5761; neighbours 1 N at 1.04 Å
H ×4 at 0.8523 0.1963 0.5470; neighbours 1 N at 1.02 Å
H ×4 at 0.1218 0.0077 0.2900; neighbours 1 O at 0.98 Å
H ×4 at 0.2775 0.9660 0.2598; neighbours 1 O at 0.98 Å
N ×4 at 0.9333 0.2678 0.5211; neighbours 4 H at 1.02–1.04 Å
O ×4 at 0.6322 0.3617 0.3575; neighbours 1 P at 1.51 Å, 1 Mn at 2.27 Å
O ×4 at 0.3143 0.3760 0.3861; neighbours 1 P at 1.53 Å, 2 Mn at 2.15–2.23 Å
O ×4 at 0.5058 0.2974 0.6415; neighbours 1 P at 1.52 Å, 2 Mn at 2.14–2.16 Å
O ×4 at 0.4578 0.9219 0.6113; neighbours 1 P at 1.52 Å, 2 Mn at 2.16–2.20 Å
O ×4 at 0.2233 0.0020 0.3354; neighbours 2 H at 0.98 Å, 1 Mn at 2.19 Å
O ×4 at 0.1986 0.1440 0.6247; neighbours 1 P at 1.51 Å, 1 Mn at 2.09 Å
O ×4 at 0.2465 0.8715 0.7400; neighbours 2 P at 1.62 Å
O ×4 at 0.0517 0.0424 0.8078; neighbours 1 P at 1.50 Å
Volume 359.3 Å³ per formula unit, formation energy -1490 kcal/mol

### MnH6PNO5
Space group Pnma (No. 62), 56 atoms in the conventional cell
Cell: a = 17.635 Å, b = 5.691 Å, c = 4.837 Å
Mn ×4 at 0.7617 0.7500 0.3693; neighbours 6 O at 2.10–2.28 Å
P ×4 at 0.6502 0.7500 0.8021; neighbours 4 O at 1.52–1.56 Å
H ×4 at 0.5187 0.7500 0.0712; neighbours 1 N at 1.04 Å
H ×4 at 0.5221 0.7500 0.4250; neighbours 1 N at 1.04 Å
H ×8 at 0.8492 0.8856 0.8095; neighbours 1 O at 0.97 Å
H ×8 at 0.4542 0.6014 0.2550; neighbours 1 N at 1.02 Å
N ×4 at 0.4870 0.7500 0.2524; neighbours 4 H at 1.02–1.04 Å
O ×4 at 0.6660 0.7500 0.1103; neighbours 1 P at 1.52 Å, 1 Mn at 2.10 Å
O ×8 at 0.6874 0.9658 0.6583; neighbours 1 P at 1.56 Å, 2 Mn at 2.11–2.28 Å
O ×4 at 0.8553 0.7500 0.6892; neighbours 2 H at 0.97 Å, 1 Mn at 2.26 Å
O ×4 at 0.5645 0.7500 0.7503; neighbours 1 P at 1.53 Å
Volume 121.4 Å³ per formula unit, formation energy -479 kcal/mol

### MnH20N2S2O14
Space group P2_1/c (No. 14), 78 atoms in the conventional cell
Cell: a = 6.288 Å, b = 12.398 Å, c = 9.170 Å, β = 106.74 °
Mn ×2 at 0.0000 0.5000 0.0000; neighbours 6 O at 2.15–2.19 Å
H ×4 at 0.9381 0.8975 0.2292; neighbours 1 O at 0.98 Å
H ×4 at 0.3730 0.9195 0.1702; neighbours 1 N at 1.03 Å
H ×4 at 0.6505 0.5627 0.0971; neighbours 1 O at 0.98 Å
H ×4 at 0.5502 0.3203 0.4299; neighbours 1 N at 1.03 Å
H ×4 at 0.6658 0.8508 0.4777; neighbours 1 O at 0.98 Å
H ×4 at 0.0964 0.6200 0.2640; neighbours 1 O at 0.97 Å
H ×4 at 0.6779 0.0882 0.2666; neighbours 1 O at 0.98 Å
H ×4 at 0.6143 0.2910 0.2689; neighbours 1 N at 1.02 Å
H ×4 at 0.1883 0.8299 0.0724; neighbours 1 N at 1.03 Å
H ×4 at 0.9906 0.8065 0.3526; neighbours 1 O at 0.98 Å
S ×4 at 0.7313 0.6291 0.4143; neighbours 4 O at 1.46–1.49 Å
N ×4 at 0.6503 0.3398 0.3627; neighbours 4 H at 1.02 Å
O ×4 at 0.7781 0.9348 0.0536; neighbours 1 S at 1.46 Å
O ×4 at 0.6909 0.5728 0.0030; neighbours 2 H at 0.98 Å, 1 Mn at 2.15 Å
O ×4 at 0.5823 0.7206 0.4223; neighbours 1 S at 1.49 Å
O ×4 at 0.0304 0.8800 0.3324; neighbours 2 H at 0.98 Å, 1 Mn at 2.19 Å
O ×4 at 0.6151 0.5612 0.2824; neighbours 1 S at 1.48 Å
O ×4 at 0.9391 0.6721 0.3917; neighbours 1 S at 1.48 Å
O ×4 at 0.1684 0.6091 0.1842; neighbours 2 H at 0.97 Å, 1 Mn at 2.19 Å
Volume 342.3 Å³ per formula unit, formation energy -1051 kcal/mol

### MnH10N4S2O8
Space group P-1 (No. 2), 25 atoms in the conventional cell
Cell: a = 5.379 Å, b = 5.818 Å, c = 7.355 Å, α = 93.00 °, β = 104.43 °, γ = 99.04 °
Mn ×1 at 0.0000 0.0000 0.0000; neighbours 4 O at 2.17 Å, 2 N at 2.26 Å
H ×2 at 0.7809 0.4530 0.8254; neighbours 1 N at 1.02 Å
H ×2 at 0.5613 0.2202 0.7135; neighbours 1 N at 1.03 Å
H ×2 at 0.9040 0.7091 0.2768; neighbours 1 N at 1.02 Å
H ×2 at 0.8726 0.0726 0.6125; neighbours 1 N at 1.02 Å
H ×2 at 0.7099 0.4046 0.5882; neighbours 1 N at 1.04 Å
S ×2 at 0.3609 0.7480 0.7786; neighbours 4 O at 1.47 Å
N ×2 at 0.0693 0.8165 0.2667; neighbours 2 H at 1.02 Å, 1 N at 1.44 Å, 1 Mn at 2.26 Å
N ×2 at 0.2666 0.6723 0.2862; neighbours 3 H at 1.02 Å, 1 N at 1.44 Å
O ×2 at 0.8344 0.2761 0.1090; neighbours 1 S at 1.48 Å, 1 Mn at 2.17 Å
O ×2 at 0.3755 0.2309 0.0936; neighbours 1 S at 1.48 Å, 1 Mn at 2.17 Å
O ×2 at 0.6613 0.0464 0.3283; neighbours 1 S at 1.47 Å
O ×2 at 0.6918 0.4647 0.3527; neighbours 1 S at 1.47 Å
Volume 219.2 Å³ per formula unit, formation energy -545 kcal/mol

### MnH12N2S2O10
Space group P2_1/c (No. 14), 54 atoms in the conventional cell
Cell: a = 6.086 Å, b = 5.251 Å, c = 15.302 Å, β = 92.33 °
Mn ×2 at 0.0000 0.0000 0.0000; neighbours 6 O at 2.15–2.19 Å
H ×4 at 0.1174 0.8761 0.2908; neighbours 1 N at 1.02 Å
H ×4 at 0.2263 0.2843 0.1296; neighbours 1 O at 0.97 Å
H ×4 at 0.2210 0.4374 0.0423; neighbours 1 O at 0.98 Å
H ×4 at 0.3198 0.8004 0.4304; neighbours 1 O at 0.98 Å
H ×4 at 0.3834 0.8956 0.2721; neighbours 1 N at 1.02 Å
H ×4 at 0.4059 0.7843 0.0264; neighbours 1 O at 0.97 Å
S ×4 at 0.2527 0.2528 0.3256; neighbours 3 O at 1.45 Å, 1 N at 1.65 Å
N ×4 at 0.2662 0.9399 0.3154; neighbours 2 H at 1.02 Å, 1 S at 1.65 Å
O ×4 at 0.0687 0.2912 0.3824; neighbours 1 S at 1.46 Å, 1 Mn at 2.16 Å
O ×4 at 0.2081 0.3677 0.2401; neighbours 1 S at 1.46 Å
O ×4 at 0.2175 0.2654 0.0662; neighbours 2 H at 0.97 Å, 1 Mn at 2.15 Å
O ×4 at 0.2772 0.7643 0.4902; neighbours 2 H at 0.97 Å, 1 Mn at 2.19 Å
O ×4 at 0.4639 0.3292 0.3635; neighbours 1 S at 1.45 Å
Volume 244.3 Å³ per formula unit, formation energy -701 kcal/mol